# Relaxed crystal structures (calculated, ±3 kJ/mol per atom)

### La5C2Br9
Space group Pnma (No. 62), 64 atoms in the conventional cell
Cell: a = 11.243 Å, b = 9.888 Å, c = 16.433 Å
La ×8 at 0.8114 0.9530 0.0506; neighbours 2 C at 2.49 Å, 6 Br at 3.04–3.33 Å
La ×4 at 0.4667 0.2500 0.0666; neighbours 2 C at 2.44–2.55 Å, 7 Br at 2.93–3.31 Å
La ×4 at 0.1354 0.2500 0.1522; neighbours 1 C at 2.36 Å, 7 Br at 2.99–3.49 Å
La ×4 at 0.4312 0.2500 0.8388; neighbours 1 C at 2.30 Å, 6 Br at 3.10–3.32 Å
C ×4 at 0.2466 0.2500 0.0302; neighbours 1 C at 1.47 Å, 4 La at 2.36–2.55 Å
C ×4 at 0.3210 0.2500 0.9566; neighbours 1 C at 1.47 Å, 4 La at 2.30–2.50 Å
Br ×8 at 0.0701 0.9623 0.1129; neighbours 3 La at 3.01–3.11 Å
Br ×8 at 0.6142 0.0722 0.9389; neighbours 4 La at 3.11–3.31 Å
Br ×8 at 0.6344 0.0532 0.1770; neighbours 4 La at 3.04–3.41 Å
Br ×4 at 0.3740 0.2500 0.2329; neighbours 3 La at 2.93–3.49 Å
Br ×4 at 0.1596 0.2500 0.7891; neighbours 4 La at 3.16–3.33 Å
Br ×4 at 0.8885 0.2500 0.0579; neighbours 3 La at 3.06–3.18 Å
Volume 456.7 Å³ per formula unit, formation energy -2908 kJ/mol

---

### Na3MgC2BrO6
Space group Fd-3m (No. 227), 208 atoms in the conventional cell, origin choice 2
Cell: a = 14.149 Å
Na ×48 at 0.8840 0.6250 0.6250; neighbours 6 O at 2.41–2.61 Å, 2 Br at 2.99 Å
Mg ×16 at 0.2500 0.2500 0.5000; neighbours 6 O at 2.04 Å
C ×32 at 0.2829 0.7829 0.7829; neighbours 3 O at 1.28 Å
Br ×16 at 0.2500 0.7500 0.5000; neighbours 6 Na at 2.99 Å
O ×96 at 0.0045 0.7455 0.3938; neighbours 1 C at 1.28 Å, 1 Mg at 2.04 Å, 3 Na at 2.41–2.61 Å
Volume 177.0 Å³ per formula unit, formation energy -2625 kJ/mol

---

### MnC8N2Br4
Space group P-1 (No. 2), 60 atoms in the conventional cell
Cell: a = 5.723 Å, b = 10.728 Å, c = 19.905 Å, α = 89.41 °, β = 89.67 °, γ = 79.94 °
Mn ×2 at 0.7449 0.6431 0.0306; neighbours 2 C at 2.26–2.31 Å, 3 Br at 2.44–2.74 Å
Mn ×2 at 0.2455 0.1438 0.4692; neighbours 2 C at 2.26–2.31 Å, 3 Br at 2.44–2.74 Å
C ×2 at 0.7221 0.9653 0.7470; neighbours 2 C at 1.36–1.41 Å, 1 N at 1.40 Å
C ×2 at 0.2227 0.4657 0.7525; neighbours 2 C at 1.36–1.41 Å, 1 N at 1.40 Å
C ×2 at 0.8917 0.8945 0.6336; neighbours 1 N at 1.17 Å, 1 Mn at 2.26 Å
C ×2 at 0.3947 0.3953 0.8660; neighbours 1 N at 1.17 Å, 1 Mn at 2.26 Å
C ×2 at 0.5113 0.0389 0.7303; neighbours 1 C at 1.36 Å, 1 Br at 1.78 Å
C ×2 at 0.3165 0.4299 0.6884; neighbours 2 C at 1.41 Å, 1 Br at 1.85 Å
C ×2 at 0.1834 0.0704 0.1889; neighbours 2 C at 1.41 Å, 1 Br at 1.85 Å
C ×2 at 0.9884 0.4611 0.2308; neighbours 1 C at 1.36 Å, 1 Br at 1.78 Å
C ×2 at 0.2561 0.7219 0.2873; neighbours 2 C at 1.40–1.45 Å
C ×2 at 0.7577 0.2236 0.2131; neighbours 2 C at 1.40–1.44 Å
C ×2 at 0.0861 0.7855 0.4658; neighbours 1 N at 1.17 Å, 1 Mn at 2.31 Å
C ×2 at 0.5859 0.2854 0.0344; neighbours 1 N at 1.17 Å, 1 Mn at 2.31 Å
C ×2 at 0.2872 0.7139 0.3571; neighbours 2 C at 1.34–1.40 Å, 1 N at 1.34 Å
C ×2 at 0.9628 0.1504 0.1809; neighbours 3 C at 1.34–1.44 Å
C ×2 at 0.5377 0.3505 0.6803; neighbours 3 C at 1.34–1.45 Å
C ×2 at 0.2125 0.7852 0.8567; neighbours 2 C at 1.34–1.40 Å, 1 N at 1.34 Å
Br ×2 at 0.8853 0.5285 0.9191; neighbours 2 Mn at 2.60–2.74 Å
Br ×2 at 0.3813 0.0256 0.5808; neighbours 2 Mn at 2.60–2.74 Å
Br ×2 at 0.8829 0.8424 0.0494; neighbours 1 Mn at 2.44 Å
Br ×2 at 0.3830 0.3441 0.4508; neighbours 1 Mn at 2.44 Å
Br ×2 at 0.6435 0.9891 0.8866; neighbours 1 C at 1.85 Å
Br ×2 at 0.7450 0.6233 0.7338; neighbours 1 C at 1.78 Å
Br ×2 at 0.7546 0.8761 0.2341; neighbours 1 C at 1.78 Å
Br ×2 at 0.8588 0.5119 0.3870; neighbours 1 C at 1.85 Å
N ×2 at 0.8529 0.9197 0.6899; neighbours 2 C at 1.17–1.40 Å
N ×2 at 0.3546 0.4204 0.8095; neighbours 2 C at 1.17–1.40 Å
N ×2 at 0.1905 0.7502 0.4170; neighbours 2 C at 1.17–1.34 Å
N ×2 at 0.6904 0.2505 0.0833; neighbours 2 C at 1.17–1.34 Å
Volume 300.8 Å³ per formula unit, formation energy 1013 kJ/mol

---

### Mn2SnC10BrO10
Space group P2_1/c (No. 14), 192 atoms in the conventional cell
Cell: a = 16.428 Å, b = 12.131 Å, c = 16.844 Å, β = 107.85 °
Mn ×4 at 0.1045 0.1634 0.1609; neighbours 5 C at 1.84–1.86 Å
Mn ×4 at 0.4175 0.9353 0.1691; neighbours 5 C at 1.84–1.86 Å
Mn ×4 at 0.3115 0.1665 0.4226; neighbours 5 C at 1.83–1.87 Å, 1 Sn at 2.70 Å
Mn ×4 at 0.2050 0.6883 0.1872; neighbours 5 C at 1.83–1.87 Å, 1 Sn at 2.69 Å
Sn ×4 at 0.2995 0.6302 0.7431; neighbours 1 Br at 2.57 Å, 1 Mn at 2.69 Å
Sn ×4 at 0.2132 0.0507 0.2912; neighbours 1 Br at 2.58 Å, 1 Mn at 2.70 Å
C ×4 at 0.1019 0.0390 0.0966; neighbours 1 O at 1.14 Å, 1 Mn at 1.85 Å
C ×4 at 0.4089 0.4034 0.9130; neighbours 1 O at 1.14 Å, 1 Mn at 1.86 Å
C ×4 at 0.7910 0.1571 0.2031; neighbours 1 O at 1.14 Å, 1 Mn at 1.87 Å
C ×4 at 0.5902 0.2060 0.8741; neighbours 1 O at 1.14 Å, 1 Mn at 1.85 Å
C ×4 at 0.4983 0.5267 0.6191; neighbours 1 O at 1.14 Å, 1 Mn at 1.84 Å
C ×4 at 0.7921 0.7820 0.5695; neighbours 1 O at 1.14 Å, 1 Mn at 1.85 Å
C ×4 at 0.9686 0.7610 0.9269; neighbours 1 O at 1.14 Å, 1 Mn at 1.84 Å
C ×4 at 0.1139 0.2823 0.2327; neighbours 1 O at 1.14 Å, 1 Mn at 1.86 Å
C ×4 at 0.3013 0.4484 0.9928; neighbours 1 O at 1.14 Å, 1 Mn at 1.87 Å
C ×4 at 0.3261 0.5199 0.5795; neighbours 1 O at 1.14 Å, 1 Mn at 1.85 Å
C ×4 at 0.9821 0.6064 0.3014; neighbours 1 O at 1.14 Å, 1 Mn at 1.86 Å
C ×4 at 0.3111 0.6224 0.2122; neighbours 1 O at 1.14 Å, 1 Mn at 1.85 Å
C ×4 at 0.3140 0.2724 0.3446; neighbours 1 O at 1.14 Å, 1 Mn at 1.85 Å
C ×4 at 0.5012 0.6067 0.7668; neighbours 1 O at 1.14 Å, 1 Mn at 1.86 Å
C ×4 at 0.7988 0.7880 0.8624; neighbours 1 O at 1.14 Å, 1 Mn at 1.84 Å
C ×4 at 0.1040 0.7662 0.1736; neighbours 1 O at 1.14 Å, 1 Mn at 1.86 Å
C ×4 at 0.6244 0.7537 0.9929; neighbours 1 O at 1.14 Å, 1 Mn at 1.83 Å
C ×4 at 0.5819 0.5724 0.2837; neighbours 1 O at 1.14 Å, 1 Mn at 1.84 Å
C ×4 at 0.8510 0.4391 0.8564; neighbours 1 O at 1.14 Å, 1 Mn at 1.83 Å
C ×4 at 0.2081 0.7658 0.5830; neighbours 1 O at 1.14 Å, 1 Mn at 1.86 Å
Br ×4 at 0.3825 0.8095 0.3925; neighbours 1 Sn at 2.57 Å
Br ×4 at 0.1208 0.9338 0.3582; neighbours 1 Sn at 2.58 Å
O ×4 at 0.1162 0.0189 0.6146; neighbours 1 C at 1.14 Å
O ×4 at 0.4060 0.7085 0.0971; neighbours 1 C at 1.14 Å
O ×4 at 0.3763 0.9199 0.7307; neighbours 1 C at 1.14 Å
O ×4 at 0.2711 0.4882 0.5248; neighbours 1 C at 1.14 Å
O ×4 at 0.5553 0.6268 0.8257; neighbours 1 C at 1.14 Å
O ×4 at 0.5839 0.6885 0.4429; neighbours 1 C at 1.14 Å
O ×4 at 0.9007 0.0358 0.9454; neighbours 1 C at 1.14 Å
O ×4 at 0.5496 0.5058 0.5887; neighbours 1 C at 1.14 Å
O ×4 at 0.1451 0.2475 0.4388; neighbours 1 C at 1.14 Å
O ×4 at 0.8800 0.6432 0.7247; neighbours 1 C at 1.14 Å
O ×4 at 0.9640 0.4260 0.7214; neighbours 1 C at 1.14 Å
O ×4 at 0.0405 0.8098 0.1650; neighbours 1 C at 1.14 Å
O ×4 at 0.7400 0.7435 0.3779; neighbours 1 C at 1.14 Å
O ×4 at 0.7899 0.2629 0.4807; neighbours 1 C at 1.14 Å
O ×4 at 0.2120 0.6331 0.3629; neighbours 1 C at 1.14 Å
O ×4 at 0.5797 0.6581 0.2550; neighbours 1 C at 1.14 Å
O ×4 at 0.2954 0.9854 0.5385; neighbours 1 C at 1.14 Å
O ×4 at 0.3157 0.1600 0.7979; neighbours 1 C at 1.14 Å
O ×4 at 0.5295 0.9448 0.5885; neighbours 1 C at 1.14 Å
O ×4 at 0.0132 0.7141 0.9818; neighbours 1 C at 1.14 Å
Volume 399.4 Å³ per formula unit, formation energy -1880 kJ/mol

# Relaxed crystal structures (±0.03 eV per atom)

Mn2SnC10Br2O10
Space group P2_1/c (No. 14), 100 atoms in the conventional cell
Cell: a = 15.032 Å, b = 7.486 Å, c = 16.555 Å, β = 110.94 °
Mn ×4 at 0.3226 0.8496 0.1394; neighbours 5 C at 1.85–1.88 Å, 1 Sn at 2.63 Å
Mn ×4 at 0.1362 0.3555 0.3858; neighbours 5 C at 1.83–1.87 Å, 1 Sn at 2.65 Å
Sn ×4 at 0.7410 0.6391 0.4529; neighbours 2 Br at 2.54–2.57 Å, 2 Mn at 2.63–2.65 Å
C ×4 at 0.9316 0.6804 0.0806; neighbours 1 O at 1.13 Å, 1 Mn at 1.86 Å
C ×4 at 0.3808 0.4863 0.7271; neighbours 1 O at 1.14 Å, 1 Mn at 1.86 Å
C ×4 at 0.0447 0.1443 0.7771; neighbours 1 O at 1.14 Å, 1 Mn at 1.83 Å
C ×4 at 0.4245 0.6391 0.5994; neighbours 1 O at 1.13 Å, 1 Mn at 1.88 Å
C ×4 at 0.6273 0.3419 0.7884; neighbours 1 O at 1.14 Å, 1 Mn at 1.85 Å
C ×4 at 0.7881 0.0269 0.1397; neighbours 1 O at 1.14 Å, 1 Mn at 1.86 Å
C ×4 at 0.9250 0.4712 0.5732; neighbours 1 O at 1.14 Å, 1 Mn at 1.85 Å
C ×4 at 0.7904 0.6772 0.1390; neighbours 1 O at 1.14 Å, 1 Mn at 1.87 Å
C ×4 at 0.2121 0.8541 0.1643; neighbours 1 O at 1.14 Å, 1 Mn at 1.85 Å
C ×4 at 0.2573 0.7136 0.0433; neighbours 1 O at 1.14 Å, 1 Mn at 1.85 Å
Br ×4 at 0.5959 0.8302 0.4378; neighbours 1 Sn at 2.54 Å
Br ×4 at 0.1900 0.1719 0.6403; neighbours 1 Sn at 2.57 Å
O ×4 at 0.5160 0.1346 0.9277; neighbours 1 C at 1.13 Å
O ×4 at 0.5843 0.6138 0.2193; neighbours 1 C at 1.14 Å
O ×4 at 0.7854 0.3648 0.0173; neighbours 1 C at 1.14 Å
O ×4 at 0.9845 0.1472 0.7112; neighbours 1 C at 1.14 Å
O ×4 at 0.7416 0.1314 0.1554; neighbours 1 C at 1.14 Å
O ×4 at 0.8576 0.3526 0.3230; neighbours 1 C at 1.14 Å
O ×4 at 0.4045 0.5440 0.2585; neighbours 1 C at 1.14 Å
O ×4 at 0.9766 0.9256 0.5645; neighbours 1 C at 1.13 Å
O ×4 at 0.7473 0.9318 0.6557; neighbours 1 C at 1.14 Å
O ×4 at 0.0383 0.8665 0.9540; neighbours 1 C at 1.14 Å
Volume 435.0 Å³ per formula unit, formation energy -20.88 eV per formula unit

Mo2C8N2Br8O3
Space group P2_1 (No. 4), 92 atoms in the conventional cell
Cell: a = 8.637 Å, b = 8.502 Å, c = 26.738 Å, β = 93.73 °
Mo ×2 at 0.7846 0.0029 0.4088; neighbours 6 Br at 2.46–2.79 Å, 1 Mo at 2.81 Å
Mo ×2 at 0.7723 0.4798 0.8968; neighbours 6 Br at 2.47–2.84 Å, 1 Mo at 2.72 Å
Mo ×2 at 0.7464 0.2268 0.3319; neighbours 1 C at 2.11 Å, 5 Br at 2.50–2.77 Å, 1 Mo at 2.81 Å
Mo ×2 at 0.7852 0.2724 0.8198; neighbours 1 C at 2.11 Å, 5 Br at 2.51–2.78 Å, 1 Mo at 2.72 Å
C ×2 at 0.8938 0.9001 0.7072; neighbours 2 C at 1.32–1.41 Å, 1 Br at 1.85 Å
C ×2 at 0.5898 0.5962 0.2171; neighbours 2 C at 1.32–1.41 Å, 1 Br at 1.85 Å
C ×2 at 0.7451 0.8756 0.7138; neighbours 2 C at 1.32–1.43 Å, 1 N at 1.33 Å
C ×2 at 0.7409 0.6208 0.2244; neighbours 2 C at 1.32–1.43 Å, 1 N at 1.33 Å
C ×2 at 0.8538 0.8633 0.7563; neighbours 2 C at 1.41–1.43 Å
C ×2 at 0.6473 0.6336 0.2664; neighbours 2 C at 1.41–1.43 Å
C ×2 at 0.4668 0.8412 0.6853; neighbours 1 N at 1.17 Å, 1 Mo at 2.11 Å
C ×2 at 0.0091 0.6572 0.1975; neighbours 1 N at 1.17 Å, 1 Mo at 2.11 Å
C ×2 at 0.5851 0.2057 0.6057; neighbours 1 N at 1.48 Å, 1 C at 1.48 Å
C ×2 at 0.8642 0.3754 0.0510; neighbours 1 N at 1.47 Å, 1 C at 1.50 Å
C ×2 at 0.5851 0.3134 0.5620; neighbours 3 C at 1.48–1.50 Å, 1 Br at 1.87 Å
C ×2 at 0.8717 0.2028 0.0618; neighbours 3 C at 1.48 Å, 1 Br at 1.86 Å
C ×2 at 0.7437 0.3332 0.5869; neighbours 1 N at 1.46 Å, 1 C at 1.49 Å
C ×2 at 0.8720 0.2803 0.1115; neighbours 1 N at 1.48 Å, 1 C at 1.48 Å
C ×2 at 0.6761 0.1718 0.5477; neighbours 1 N at 1.48 Å, 1 C at 1.50 Å
C ×2 at 0.7056 0.2472 0.0654; neighbours 1 N at 1.46 Å, 1 C at 1.49 Å
Br ×2 at 0.5702 0.9918 0.3355; neighbours 2 Mo at 2.52–2.61 Å
Br ×2 at 0.9655 0.5047 0.8264; neighbours 2 Mo at 2.51–2.60 Å
Br ×2 at 0.9853 0.0429 0.3455; neighbours 2 Mo at 2.52–2.60 Å
Br ×2 at 0.5578 0.4665 0.8282; neighbours 2 Mo at 2.52–2.59 Å
Br ×2 at 0.9692 0.0138 0.4826; neighbours 1 Mo at 2.46 Å
Br ×2 at 0.5966 0.4315 0.9644; neighbours 1 Mo at 2.47 Å
Br ×2 at 0.5526 0.9455 0.4747; neighbours 1 C at 1.87 Å, 1 Mo at 2.79 Å
Br ×2 at 0.0222 0.5420 0.9685; neighbours 1 C at 1.86 Å, 1 Mo at 2.84 Å
Br ×2 at 0.8050 0.7114 0.4074; neighbours 1 Mo at 2.48 Å
Br ×2 at 0.7415 0.7713 0.9019; neighbours 1 Mo at 2.50 Å
Br ×2 at 0.7171 0.2976 0.4235; neighbours 2 Mo at 2.55–2.61 Å
Br ×2 at 0.8650 0.1900 0.9092; neighbours 2 Mo at 2.54–2.60 Å
Br ×2 at 0.9574 0.4729 0.3338; neighbours 1 C at 1.85 Å, 1 Mo at 2.77 Å
Br ×2 at 0.5749 0.0267 0.8245; neighbours 1 C at 1.85 Å, 1 Mo at 2.78 Å
Br ×2 at 0.7571 0.2132 0.2387; neighbours 1 Mo at 2.50 Å
Br ×2 at 0.7414 0.2835 0.7262; neighbours 1 Mo at 2.51 Å
N ×2 at 0.5966 0.8703 0.6973; neighbours 2 C at 1.17–1.33 Å
N ×2 at 0.8835 0.6263 0.2085; neighbours 2 C at 1.17–1.33 Å
N ×2 at 0.7493 0.1662 0.5991; neighbours 3 C at 1.46–1.48 Å
N ×2 at 0.7547 0.3934 0.0906; neighbours 3 C at 1.46–1.48 Å
O ×2 at 0.7575 0.7689 0.0808; neighbours 2 O at 1.26 Å
O ×2 at 0.7013 0.7029 0.5772; neighbours 2 O at 1.27 Å
O ×2 at 0.6743 0.7380 0.1170; neighbours 1 O at 1.27 Å
O ×2 at 0.7472 0.8301 0.5988; neighbours 1 O at 1.28 Å
O ×2 at 0.7101 0.7185 0.0380; neighbours 1 O at 1.26 Å
O ×2 at 0.7429 0.6812 0.5331; neighbours 1 O at 1.27 Å
Volume 489.8 Å³ per formula unit, formation energy 15.99 eV per formula unit

CNBr
Space group P4/nmm (No. 129), 6 atoms in the conventional cell, origin choice 2
Cell: a = 4.821 Å, c = 5.808 Å
C ×2 at 0.7500 0.7500 0.5464; neighbours 1 N at 1.16 Å, 1 Br at 1.79 Å
Br ×2 at 0.7500 0.7500 0.8537; neighbours 1 C at 1.79 Å
N ×2 at 0.7500 0.7500 0.3465; neighbours 1 C at 1.16 Å
Volume 67.5 Å³ per formula unit, formation energy 1.48 eV per formula unit

RbNiC2N2Br
Space group I4/mmm (No. 139), 28 atoms in the conventional cell
Cell: a = 7.110 Å, c = 11.409 Å
Rb ×4 at 0.5000 0.0000 0.7500; neighbours 4 Br at 3.56 Å
Ni ×2 at 0.0000 0.0000 0.0000; neighbours 4 C at 1.85 Å
Ni ×2 at 0.5000 0.5000 0.0000; neighbours 4 N at 2.02 Å, 2 Br at 2.62 Å
C ×8 at 0.1837 0.1837 0.0000; neighbours 1 N at 1.16 Å, 1 Ni at 1.85 Å
Br ×4 at 0.0000 0.0000 0.7295; neighbours 1 Ni at 2.62 Å, 4 Rb at 3.56 Å
N ×8 at 0.2008 0.2008 0.5000; neighbours 1 C at 1.16 Å, 1 Ni at 2.02 Å
Volume 144.2 Å³ per formula unit, formation energy -2.70 eV per formula unit